# Relaxed crystal structures (calculated, from a machine-learned potential, ±3 kJ/mol per atom)

Li3V3P8O29
Space group P1 (No. 1), 86 atoms in the conventional cell
Cell: a = 9.514 Å, b = 9.551 Å, c = 13.939 Å, α = 85.93 °, β = 83.95 °, γ = 60.46 °
Li: neighbours 4 to 5 O at 1.80–2.33 Å
V: neighbours 6 O at 1.71–2.07 Å
P: neighbours 4 O at 1.45–1.64 Å
O: neighbours 1 to 2 P at 1.45–1.64 Å, 0 to 1 V at 1.71–2.07 Å, 0 to 2 Li at 1.80–2.33 Å
Volume 547.8 Å³ per formula unit, formation energy -9743 kJ/mol

---

Rb2AgCeCl6
Space group Fm-3m (No. 225), 40 atoms in the conventional cell
Cell: a = 10.774 Å
Rb ×8; neighbours 12 Cl at 3.81 Å
Ce ×4; neighbours 6 Cl at 2.71 Å
Ag ×4; neighbours 6 Cl at 2.68 Å
Cl ×24; neighbours 1 Ag at 2.68 Å, 1 Ce at 2.71 Å, 4 Rb at 3.81 Å
Volume 312.6 Å³ per formula unit, formation energy -2022 kJ/mol

---

# Relaxed crystal structure (±1.2 kcal/mol per atom)

### NaH9O5
Space group P1 (No. 1), 30 atoms in the conventional cell
Cell: a = 4.293 Å, b = 7.838 Å, c = 8.957 Å, α = 81.88 °, β = 77.65 °, γ = 74.20 °
Na ×1 at 0.4589 0.1893 0.8672; neighbours 5 O at 2.34–2.45 Å
Na ×1 at 0.5213 0.8145 0.1359; neighbours 5 O at 2.27–2.45 Å
H ×1 at 0.4267 0.7663 0.6358; neighbours 1 O at 0.97 Å
H ×1 at 0.7273 0.1361 0.4114; neighbours 1 O at 0.96 Å
H ×1 at 0.0583 0.5052 0.9674; neighbours 1 O at 0.97 Å
H ×1 at 0.2589 0.6008 0.8289; neighbours 1 O at 0.99 Å
H ×1 at 0.6731 0.4156 0.1815; neighbours 1 O at 0.97 Å
H ×1 at 0.5223 0.4985 0.0351; neighbours 1 O at 0.98 Å
H ×1 at 0.8252 0.8388 0.8162; neighbours 1 O at 0.97 Å
H ×1 at 0.4594 0.8399 0.8225; neighbours 1 O at 0.99 Å
H ×1 at 0.4901 0.1670 0.2010; neighbours 1 O at 0.98 Å
H ×1 at 0.1306 0.1698 0.1979; neighbours 1 O at 0.98 Å
H ×1 at 0.1053 0.0279 0.7182; neighbours 1 O at 0.99 Å
H ×1 at 0.9640 0.5786 0.5173; neighbours 1 O at 0.97 Å
H ×1 at 0.8882 0.9729 0.2534; neighbours 1 O at 0.97 Å
H ×1 at 0.3209 0.3204 0.4033; neighbours 1 O at 0.98 Å
H ×1 at 0.0143 0.7347 0.5973; neighbours 1 O at 0.99 Å
H ×1 at 0.9386 0.7910 0.3475; neighbours 1 O at 0.99 Å
H ×1 at 0.0521 0.2245 0.6432; neighbours 1 O at 0.97 Å
H ×1 at 0.9583 0.3210 0.4011; neighbours 1 O at 0.98 Å
O ×1 at 0.2257 0.7951 0.7112; neighbours 1 H at 0.97 Å
O ×1 at 0.7348 0.2104 0.3161; neighbours 1 H at 0.96 Å
O ×1 at 0.2752 0.4927 0.9025; neighbours 2 H at 0.97–0.99 Å, 1 Na at 2.34 Å
O ×1 at 0.6669 0.5127 0.1013; neighbours 2 H at 0.97 Å, 1 Na at 2.32 Å
O ×1 at 0.6057 0.8753 0.8775; neighbours 2 H at 0.97–0.99 Å, 2 Na at 2.27–2.36 Å
O ×1 at 0.3540 0.1387 0.1374; neighbours 2 H at 0.98 Å, 2 Na at 2.36–2.45 Å
O ×1 at 0.0295 0.1539 0.7418; neighbours 2 H at 0.97 Å, 2 Na at 2.42–2.45 Å
O ×1 at 0.9580 0.8462 0.2408; neighbours 2 H at 0.97–0.99 Å, 2 Na at 2.35 Å
O ×1 at 0.8841 0.7056 0.5294; neighbours 2 H at 0.97–0.99 Å
O ×1 at 0.0948 0.3567 0.4600; neighbours 2 H at 0.98 Å
Volume 141.1 Å³ per formula unit, formation energy -417 kcal/mol